Relaxed crystal structure (calculated, machine-learned potential, ±0.03 eV/atom)

### RbNb6Cl15
Space group Pmma (No. 51), 88 atoms in the conventional cell
Cell: a = 17.804 Å, b = 13.413 Å, c = 9.294 Å
Rb ×4 at 0.7500 0.2537 0.3174; neighbours 10 Cl at 3.25–3.41 Å
Nb ×4 at 0.3935 0.5000 0.5800; neighbours 5 Cl at 2.44–2.74 Å, 2 Nb at 2.90 Å
Nb ×8 at 0.9707 0.3910 0.6474; neighbours 5 Cl at 2.43–2.64 Å, 1 Nb at 2.90 Å
Nb ×8 at 0.8326 0.1095 0.8305; neighbours 5 Cl at 2.45–2.63 Å, 1 Nb at 2.89 Å
Nb ×2 at 0.7500 0.0000 0.0482; neighbours 5 Cl at 2.47–2.62 Å
Nb ×2 at 0.7500 0.0000 0.6142; neighbours 5 Cl at 2.44–2.64 Å, 4 Nb at 2.89 Å
Cl ×8 at 0.9357 0.2502 0.8335; neighbours 2 Nb at 2.63 Å
Cl ×8 at 0.8392 0.3753 0.5797; neighbours 2 Nb at 2.43 Å, 1 Rb at 3.33 Å
Cl ×8 at 0.8495 0.1248 0.0913; neighbours 2 Nb at 2.45–2.47 Å, 1 Rb at 3.25 Å
Cl ×4 at 0.9307 0.5000 0.8442; neighbours 2 Nb at 2.45 Å
Cl ×4 at 0.7500 0.2550 0.8420; neighbours 2 Nb at 2.45 Å
Cl ×4 at 0.9426 0.0000 0.8279; neighbours 2 Nb at 2.45 Å
Cl ×2 at 0.7500 0.5000 0.3146; neighbours 2 Nb at 2.74 Å, 2 Rb at 3.30 Å
Cl ×2 at 0.7500 0.0000 0.3302; neighbours 2 Nb at 2.62–2.64 Å, 2 Rb at 3.41 Å
Cl ×8 at 0.4074 0.3733 0.7698; neighbours 2 Nb at 2.46 Å, 1 Rb at 3.33 Å
Cl ×8 at 0.8467 0.1251 0.5697; neighbours 2 Nb at 2.44 Å, 1 Rb at 3.38 Å
Cl ×4 at 0.0000 0.2459 0.5000; neighbours 2 Nb at 2.44 Å
Volume 554.9 Å³ per formula unit, formation energy -1.565 eV/atom

* * *

Crystal structures of Rb3NiO2 (±4 kJ/mol)

1) P4_12_12, 139.6 Å³ per formula unit, relative energy 0.0 kJ/mol; a = 6.249 Å, c = 14.303 Å
   Rb (0.937, 0.063, 0.750): 4 O at 2.71–3.56 Å
   Rb (0.472, 0.029, 0.625): 4 O at 2.84–2.94 Å
   Ni (0.505, 0.495, 0.250): 2 O at 1.77 Å
   O (0.692, 0.707, 0.734): 1 Ni at 1.77 Å, 6 Rb at 2.71–3.56 Å
2) P4_2/mnm, 141.9 Å³ per formula unit, relative energy 1.1 kJ/mol; a = 6.277 Å, c = 7.202 Å
   Rb (0.500, 0.000, 0.250): 4 O at 2.89 Å
   Rb (0.500, 0.500, 0.500): 2 O at 2.67 Å
   Ni (0.000, 0.000, 0.500): 2 O at 1.77 Å
   O (0.199, 0.199, 0.500): 1 Ni at 1.77 Å, 5 Rb at 2.67–2.89 Å

* * *

Relaxed crystal structure (±3 kJ/mol per atom)

### RbNa2NiF6
Space group P1 (No. 1), 10 atoms in the conventional cell
Cell: a = 5.594 Å, b = 5.654 Å, c = 5.778 Å, α = 117.43 °, β = 90.25 °, γ = 101.53 °
Rb ×1; neighbours 9 F at 2.74–3.37 Å
Na ×1; neighbours 6 F at 2.25–2.77 Å
Na ×1; neighbours 6 F at 2.19–2.40 Å
Ni ×1; neighbours 6 F at 1.79–2.01 Å
F ×1; neighbours 1 Ni at 2.01 Å, 2 Na at 2.20–2.25 Å, 2 Rb at 2.74–3.01 Å
F ×1; neighbours 1 Ni at 1.82 Å, 2 Na at 2.28–2.40 Å, 2 Rb at 2.87–3.37 Å
F ×1; neighbours 1 Ni at 1.99 Å, 2 Na at 2.19–2.26 Å, 1 Rb at 2.79 Å
F ×1; neighbours 1 Ni at 1.79 Å, 2 Na at 2.32–2.77 Å, 1 Rb at 2.97 Å
F ×1; neighbours 1 Ni at 1.82 Å, 2 Na at 2.25–2.32 Å, 2 Rb at 2.81–3.26 Å
F ×1; neighbours 1 Ni at 1.82 Å, 2 Na at 2.24–2.49 Å, 1 Rb at 2.81 Å
Volume 158.0 Å³ per formula unit, formation energy -2440 kJ/mol

* * *

Crystal structures of RbMg14Ni (±2 kcal/mol)

A) Amm2, 377.2 Å³ per formula unit, energy above the lowest 0.0 kcal/mol; a = 10.453 Å, b = 6.300 Å, c = 11.456 Å
   Rb: 2 Ni at 3.23 Å, 14 Mg at 3.24–4.08 Å
   Mg: 8 to 12 Mg at 3.01–3.50 Å, 0 to 1 Ni at 2.63–3.13 Å, 0 to 2 Rb at 3.24–4.08 Å
   Ni: 8 Mg at 2.63–3.13 Å, 2 Rb at 3.23 Å

B) P-6m2, 376.3 Å³ per formula unit, energy above the lowest 3.8 kcal/mol; a = 6.434 Å, c = 10.495 Å
   Rb: 18 Mg at 3.22–4.49 Å
   Mg: 10 to 12 Mg at 2.98–3.50 Å, 0 to 2 Ni at 2.92–3.22 Å, 0 to 3 Rb at 3.22–4.49 Å
   Ni: 12 Mg at 2.92–3.22 Å